# Relaxed crystal structures (computed, ±0.03 eV per atom)

RbLi2Fe2B3O9
Space group P2/c (No. 13), 34 atoms in the conventional cell
Cell: a = 6.247 Å, b = 5.012 Å, c = 12.741 Å, β = 90.25 °
Rb ×2 at 0.5000 0.7958 0.7500; neighbours 12 O at 2.96–3.41 Å
Li ×4 at 0.9996 0.8303 0.8639; neighbours 4 O at 1.85–1.97 Å
Fe ×4 at 0.7364 0.3198 0.5621; neighbours 4 O at 1.86–1.88 Å
B ×4 at 0.6987 0.1804 0.9567; neighbours 3 O at 1.37 Å
B ×2 at 0.0000 0.3348 0.7500; neighbours 3 O at 1.33–1.40 Å
O ×4 at 0.5484 0.3008 0.8939; neighbours 1 B at 1.37 Å, 1 Fe at 1.87 Å, 2 Rb at 3.10–3.14 Å
O ×4 at 0.7410 0.9112 0.9457; neighbours 1 B at 1.38 Å, 1 Fe at 1.88 Å, 1 Li at 1.97 Å, 1 Rb at 2.96 Å
O ×4 at 0.8047 0.6779 0.5333; neighbours 1 B at 1.37 Å, 1 Fe at 1.88 Å, 1 Li at 1.94 Å, 1 Rb at 3.41 Å
O ×4 at 0.9018 0.1825 0.6714; neighbours 1 B at 1.40 Å, 1 Fe at 1.86 Å, 1 Li at 1.92 Å, 1 Rb at 3.33 Å
O ×2 at 0.0000 0.6010 0.7500; neighbours 1 B at 1.33 Å, 2 Li at 1.85 Å, 2 Rb at 3.27 Å
Volume 199.5 Å³ per formula unit, formation energy -39.58 eV per formula unit

Li6Fe2B4SO16
Space group Fd-3 (No. 203), 232 atoms in the conventional cell, origin choice 2
Cell: a = 12.984 Å
Li ×48 at 0.8750 0.3750 0.1542; neighbours 6 O at 2.03–2.35 Å
Fe ×16 at 0.5000 0.7500 0.7500; neighbours 6 O at 1.88 Å
B ×32 at 0.2844 0.9656 0.9656; neighbours 3 O at 1.37 Å
S ×8 at 0.8750 0.3750 0.3750; neighbours 4 O at 1.48 Å
O ×96 at 0.7862 0.1384 0.2265; neighbours 1 B at 1.37 Å, 1 Fe at 1.88 Å, 2 Li at 2.03–2.26 Å
O ×32 at 0.8093 0.3093 0.4407; neighbours 1 S at 1.48 Å, 3 Li at 2.35 Å
Volume 273.6 Å³ per formula unit, formation energy -62.16 eV per formula unit